Crystal structures (calculated, machine-learned potential, ±5 kJ/mol per atom)

### Na12Ca10Ta2Si3S15O72
Space group P1 (No. 1), 114 atoms in the conventional cell
Cell: a = 8.957 Å, b = 9.032 Å, c = 22.439 Å, α = 88.86 °, β = 89.32 °, γ = 60.35 °
Na: neighbours 5 to 9 O at 2.20–3.05 Å
Ca: neighbours 6 to 8 O at 2.18–3.09 Å
Ta: neighbours 6 O at 1.80–2.09 Å
Si: neighbours 4 O at 1.59–1.77 Å
S: neighbours 4 O at 1.44–1.56 Å
O: neighbours 0 to 1 Si at 1.59–1.77 Å, 0 to 2 Ca at 2.18–3.09 Å, 0 to 3 Na at 2.20–3.05 Å, 0 to 1 S at 1.44–1.56 Å, 0 to 1 Ta at 1.80–2.09 Å
Volume 1577.4 Å³ per formula unit, formation energy -25975 kJ/mol

### LiNi2O2F
Space group P4/nmm (No. 129), 12 atoms in the conventional cell
Cell: a = 2.919 Å, c = 12.352 Å
Li ×2; neighbours 5 F at 1.96–2.07 Å, 1 O at 2.02 Å
Ni ×2; neighbours 5 O at 2.06 Å, 1 F at 2.11 Å
Ni ×2; neighbours 6 O at 2.06–2.10 Å
O ×2; neighbours 1 Li at 2.02 Å, 5 Ni at 2.06–2.09 Å
O ×2; neighbours 6 Ni at 2.06–2.10 Å
F ×2; neighbours 5 Li at 1.96–2.07 Å, 1 Ni at 2.11 Å
Volume 52.6 Å³ per formula unit, formation energy -1072 kJ/mol

### Li2TeSe3
Space group P2_1/c (No. 14), 24 atoms in the conventional cell
Cell: a = 5.584 Å, b = 11.939 Å, c = 8.177 Å, β = 92.50 °
Li ×4; neighbours 5 Se at 2.60–2.86 Å
Li ×4; neighbours 6 Se at 2.77–2.93 Å
Te ×4; neighbours 3 Se at 2.49–2.52 Å
Se ×4; neighbours 1 Te at 2.49 Å, 4 Li at 2.60–2.86 Å
Se ×4; neighbours 1 Te at 2.52 Å, 4 Li at 2.78–2.86 Å
Se ×4; neighbours 1 Te at 2.51 Å, 3 Li at 2.75–2.93 Å
Volume 136.1 Å³ per formula unit, formation energy -431 kJ/mol

### AlBiSeCl4
Space group I-4 (No. 82), 56 atoms in the conventional cell
Cell: a = 11.890 Å, c = 11.122 Å
Al ×8; neighbours 4 Cl at 2.11–2.16 Å
Bi ×8; neighbours 3 Se at 2.76–2.81 Å, 3 Cl at 2.99–3.13 Å
Se ×8; neighbours 3 Bi at 2.76–2.81 Å
Cl ×8; neighbours 1 Al at 2.16 Å, 1 Bi at 2.99 Å
Cl ×8; neighbours 1 Al at 2.15 Å, 1 Bi at 3.11 Å
Cl ×8; neighbours 1 Al at 2.14 Å, 1 Bi at 3.13 Å
Cl ×8; neighbours 1 Al at 2.11 Å
Volume 196.5 Å³ per formula unit, formation energy -903 kJ/mol

### NaHf2TiF11
Space group Cm (No. 8), 30 atoms in the conventional cell
Cell: a = 9.175 Å, b = 6.808 Å, c = 7.757 Å, β = 116.19 °
Na ×2; neighbours 8 F at 2.19–2.87 Å
Hf ×2; neighbours 7 F at 1.95–2.13 Å
Hf ×2; neighbours 7 F at 1.95–2.12 Å
Ti ×2; neighbours 6 F at 2.11–2.13 Å
F ×4; neighbours 1 Hf at 2.03 Å, 1 Ti at 2.12 Å, 1 Na at 2.87 Å
F ×4; neighbours 1 Hf at 2.04 Å, 1 Ti at 2.13 Å, 1 Na at 2.59 Å
F ×2; neighbours 1 Hf at 1.95 Å, 1 Na at 2.19 Å
F ×2; neighbours 1 Hf at 1.95 Å, 1 Na at 2.20 Å
F ×2; neighbours 1 Hf at 2.00 Å, 1 Ti at 2.11 Å
F ×2; neighbours 1 Hf at 2.00 Å, 1 Ti at 2.11 Å
F ×4; neighbours 2 Hf at 2.12 Å, 1 Na at 2.27 Å
F ×2; neighbours 2 Hf at 2.08 Å
Volume 217.4 Å³ per formula unit, formation energy -5410 kJ/mol

### NaEuTi2O6
Space group Pmn2_1 (No. 31), 20 atoms in the conventional cell
Cell: a = 7.589 Å, b = 5.466 Å, c = 5.327 Å
Na ×2; neighbours 9 O at 2.29–3.02 Å
Eu ×2; neighbours 10 O at 2.32–3.20 Å
Ti ×4; neighbours 6 O at 1.87–2.10 Å
O ×2; neighbours 2 Ti at 1.95 Å, 2 Eu at 2.34–3.06 Å, 2 Na at 2.51–3.02 Å
O ×2; neighbours 2 Ti at 1.94 Å, 1 Na at 2.29 Å, 2 Eu at 2.35–3.20 Å
O ×4; neighbours 2 Ti at 1.89–2.10 Å, 1 Na at 2.39 Å, 2 Eu at 2.50–2.63 Å
O ×4; neighbours 2 Ti at 1.87–2.01 Å, 1 Eu at 2.32 Å, 2 Na at 2.64–2.70 Å
Volume 110.5 Å³ per formula unit, formation energy -3093 kJ/mol

### LaGe5
Space group Immm (No. 71), 12 atoms in the conventional cell
Cell: a = 3.990 Å, b = 6.287 Å, c = 9.863 Å
La ×2; neighbours 14 Ge at 3.14–3.48 Å, 2 La at 3.99 Å
Ge ×8; neighbours 3 Ge at 2.53–2.60 Å, 3 La at 3.22–3.48 Å
Ge ×2; neighbours 2 La at 3.14 Å
Volume 123.7 Å³ per formula unit, formation energy -170 kJ/mol

### Sr4B14O25
Space group Cmc2_1 (No. 36), 172 atoms in the conventional cell
Cell: a = 7.728 Å, b = 16.254 Å, c = 14.579 Å
Sr ×4; neighbours 10 O at 2.50–3.33 Å
Sr ×4; neighbours 10 O at 2.38–3.16 Å
Sr ×4; neighbours 10 O at 2.47–2.95 Å
Sr ×4; neighbours 11 O at 2.48–3.31 Å
B ×8; neighbours 3 O at 1.36–1.38 Å
B ×8; neighbours 4 O at 1.45–1.49 Å
B ×8; neighbours 4 O at 1.43–1.52 Å
B ×8; neighbours 4 O at 1.44–1.52 Å
B ×8; neighbours 3 O at 1.35–1.37 Å
B ×8; neighbours 4 O at 1.43–1.53 Å
B ×8; neighbours 3 O at 1.35–1.38 Å
O ×8; neighbours 2 B at 1.37–1.52 Å, 2 Sr at 2.48–3.12 Å
O ×4; neighbours 2 B at 1.45 Å, 2 Sr at 2.50–3.31 Å
O ×4; neighbours 2 B at 1.44 Å, 2 Sr at 2.38–3.14 Å
O ×8; neighbours 2 B at 1.44 Å, 2 Sr at 2.50–2.95 Å
O ×8; neighbours 2 B at 1.35–1.53 Å, 2 Sr at 2.62–3.04 Å
O ×8; neighbours 2 B at 1.36–1.47 Å, 1 Sr at 2.54 Å
O ×8; neighbours 2 B at 1.35–1.47 Å, 1 Sr at 2.97 Å
O ×4; neighbours 2 B at 1.43 Å, 2 Sr at 2.47–3.23 Å
O ×8; neighbours 2 B at 1.36–1.47 Å, 1 Sr at 2.44 Å
O ×8; neighbours 2 B at 1.37–1.49 Å, 2 Sr at 2.77–2.80 Å
O ×8; neighbours 2 B at 1.43–1.46 Å, 2 Sr at 2.51–2.91 Å
O ×8; neighbours 2 B at 1.38–1.52 Å, 2 Sr at 2.58–3.16 Å
O ×4; neighbours 2 B at 1.38 Å, 1 Sr at 2.67 Å
O ×8; neighbours 2 B at 1.37–1.49 Å, 1 Sr at 2.65 Å
O ×4; neighbours 2 B at 1.44 Å, 2 Sr at 2.66–3.33 Å
Volume 457.8 Å³ per formula unit, formation energy -12280 kJ/mol


Crystal structures (±1.2 kcal/mol per atom)

GaSe
Space group P6_3mc (No. 186), 16 atoms in the conventional cell
Cell: a = 3.749 Å, c = 31.896 Å
Ga ×2 at 0.3333 0.6667 0.2127
Ga ×2 at 0.0000 0.0000 0.5392
Ga ×2 at 0.3333 0.6667 0.2892
Ga ×2 at 0.0000 0.0000 0.9627
Se ×2 at 0.0000 0.0000 0.6764
Se ×2 at 0.6667 0.3333 0.9264
Se ×2 at 0.6667 0.3333 0.0755
Se ×2 at 0.0000 0.0000 0.3255
Volume 48.5 Å³ per formula unit, formation energy -33 kcal/mol

KSnPO5
Space group Pna2_1 (No. 33), 64 atoms in the conventional cell
Cell: a = 13.098 Å, b = 6.504 Å, c = 10.717 Å
K ×4 at 0.8901 0.3046 0.4455
K ×4 at 0.6264 0.2242 0.2036
Sn ×4 at 0.7514 0.7452 0.2500
Sn ×4 at 0.1271 0.9981 0.5008
P ×4 at 0.5012 0.3421 0.7509
P ×4 at 0.8238 0.4988 0.9980
O ×4 at 0.5923 0.7951 0.2297
O ×4 at 0.2358 0.0350 0.6252
O ×4 at 0.7549 0.4721 0.8833
O ×4 at 0.7723 0.0147 0.8636
O ×4 at 0.8945 0.6841 0.9763
O ×4 at 0.4869 0.4882 0.8630
O ×4 at 0.4862 0.5210 0.1340
O ×4 at 0.2502 0.9683 0.1072
O ×4 at 0.5931 0.2019 0.7727
O ×4 at 0.8929 0.3132 0.0211
Volume 114.1 Å³ per formula unit, formation energy -442 kcal/mol

NiH26C8P2N2S4O2
Space group P2_1/c (No. 14), 180 atoms in the conventional cell
Cell: a = 9.862 Å, b = 13.067 Å, c = 16.280 Å, β = 118.02 °
Ni ×4 at 0.2297 0.6990 0.7194
P ×4 at 0.2516 0.9070 0.7919
P ×4 at 0.2317 0.4816 0.6820
H ×4 at 0.6684 0.9520 0.0429
H ×4 at 0.5326 0.8909 0.9518
H ×4 at 0.7087 0.9008 0.9614
H ×4 at 0.8287 0.3786 0.5672
H ×4 at 0.9835 0.3830 0.5481
H ×4 at 0.8034 0.3735 0.4592
H ×4 at 0.3030 0.0704 0.7535
H ×4 at 0.1115 0.0593 0.7355
H ×4 at 0.2329 0.9668 0.6089
H ×4 at 0.1196 0.0786 0.5831
H ×4 at 0.0410 0.9589 0.5894
H ×4 at 0.6107 0.7750 0.0748
H ×4 at 0.8050 0.8064 0.1120
H ×4 at 0.7586 0.6403 0.0353
H ×4 at 0.7834 0.7319 0.9635
H ×4 at 0.5973 0.6878 0.9343
H ×4 at 0.3842 0.3518 0.7832
H ×4 at 0.2105 0.3706 0.7885
H ×4 at 0.4351 0.4256 0.9390
H ×4 at 0.3221 0.5334 0.8811
H ×4 at 0.4954 0.5097 0.8776
H ×4 at 0.9734 0.2186 0.6018
H ×4 at 0.9274 0.2144 0.4823
H ×4 at 0.7458 0.1072 0.5138
H ×4 at 0.6489 0.2084 0.4368
H ×4 at 0.6932 0.2162 0.5564
C ×4 at 0.1998 0.0227 0.7231
C ×4 at 0.1448 0.0056 0.6198
C ×4 at 0.6948 0.7925 0.0512
C ×4 at 0.7085 0.7076 0.9922
C ×4 at 0.3095 0.4094 0.7895
C ×4 at 0.3956 0.4733 0.8771
C ×4 at 0.8873 0.2379 0.5315
C ×4 at 0.7337 0.1901 0.5080
S ×4 at 0.0744 0.8054 0.7425
S ×4 at 0.4033 0.8227 0.7688
S ×4 at 0.0590 0.5731 0.6741
S ×4 at 0.3826 0.5938 0.6912
N ×4 at 0.6478 0.8904 0.9984
N ×4 at 0.8756 0.3513 0.5266
O ×4 at 0.3110 0.9359 0.8935
O ×4 at 0.1839 0.4088 0.6009
Volume 463.0 Å³ per formula unit, formation energy -408 kcal/mol

Mg16TbAl12
Space group R3m (No. 160), 87 atoms in the conventional cell
Cell: a = 15.066 Å, c = 8.861 Å
Tb ×3 at 0.6667 0.3333 0.7056
Mg ×9 at 0.9337 0.4669 0.7829
Mg ×3 at 0.3333 0.6667 0.6641
Mg ×9 at 0.7720 0.8860 0.8833
Mg ×9 at 0.1128 0.5564 0.1659
Mg ×18 at 0.9737 0.6348 0.0277
Al ×9 at 0.5757 0.7879 0.5982
Al ×9 at 0.4553 0.7276 0.3553
Al ×18 at 0.1505 0.6646 0.8514
Volume 580.6 Å³ per formula unit, formation energy -52 kcal/mol

Tc2NiSi
Space group Imm2 (No. 44), 8 atoms in the conventional cell
Cell: a = 2.754 Å, b = 8.099 Å, c = 4.656 Å
Si ×2 at 0.0000 0.5000 0.9501
Tc ×4 at 0.5000 0.7647 0.0871
Ni ×2 at 0.0000 0.0000 0.8755
Volume 51.9 Å³ per formula unit, formation energy -9 kcal/mol

Sb2Te3
Space group P-1 (No. 2), 10 atoms in the conventional cell
Cell: a = 6.278 Å, b = 7.156 Å, c = 7.513 Å, α = 82.52 °, β = 82.29 °, γ = 68.41 °
Sb ×2 at 0.6308 0.2096 0.6035
Sb ×2 at 0.0796 0.3825 0.2060
Te ×2 at 0.7627 0.9814 0.9770
Te ×2 at 0.5754 0.4056 0.2272
Te ×2 at 0.8791 0.7960 0.4290
Volume 154.9 Å³ per formula unit, formation energy -5 kcal/mol